# Relaxed crystal structures (computed, from a machine-learned potential, ±0.05 eV per atom)

Mg14BiSb
Space group Amm2 (No. 38), 32 atoms in the conventional cell
Cell: a = 10.350 Å, b = 6.596 Å, c = 10.929 Å
Mg ×2 at 0.5000 0.5000 0.8380; neighbours 12 Mg at 3.15–3.30 Å
Mg ×2 at 0.5000 0.0000 0.8383; neighbours 12 Mg at 3.17–3.30 Å
Mg ×4 at 0.0000 0.2471 0.5823; neighbours 2 Sb at 3.15–3.23 Å, 2 Bi at 3.18–3.21 Å, 8 Mg at 3.18–3.34 Å
Mg ×4 at 0.5000 0.2516 0.5878; neighbours 12 Mg at 3.15–3.32 Å
Mg ×8 at 0.2533 0.2474 0.4173; neighbours 10 Mg at 3.15–3.33 Å, 1 Sb at 3.24 Å, 1 Bi at 3.24 Å
Mg ×4 at 0.2507 0.5000 0.6642; neighbours 1 Sb at 3.15 Å, 11 Mg at 3.17–3.30 Å
Mg ×4 at 0.2546 0.0000 0.6637; neighbours 11 Mg at 3.15–3.30 Å, 1 Bi at 3.21 Å
Bi ×2 at 0.0000 0.0000 0.8317; neighbours 10 Mg at 3.18–3.24 Å, 2 Sb at 3.30 Å
Sb ×2 at 0.0000 0.5000 0.8270; neighbours 10 Mg at 3.15–3.24 Å, 2 Bi at 3.30 Å
Volume 373.1 Å³ per formula unit, formation energy -0.48 eV per formula unit

Mg63Si32Bi
Space group P-43m (No. 215), 96 atoms in the conventional cell
Cell: a = 12.669 Å
Mg ×6 at 0.7456 0.0000 0.0000; neighbours 4 Si at 2.71–2.81 Å, 5 Mg at 3.11–3.18 Å, 1 Bi at 3.22 Å
Mg ×6 at 0.7498 0.5000 0.5000; neighbours 4 Si at 2.74 Å, 6 Mg at 3.16 Å
Mg ×12 at 0.2500 0.5000 0.0000; neighbours 4 Si at 2.74 Å, 6 Mg at 3.15–3.17 Å
Mg ×3 at 0.5000 0.0000 0.0000; neighbours 4 Si at 2.74 Å, 6 Mg at 3.11–3.17 Å
Mg ×4 at 0.2497 0.2497 0.2497; neighbours 4 Si at 2.74 Å, 6 Mg at 3.16 Å
Mg ×4 at 0.7454 0.2546 0.2546; neighbours 4 Si at 2.72 Å, 6 Mg at 3.12–3.23 Å
Mg ×12 at 0.7500 0.7500 0.4990; neighbours 4 Si at 2.73–2.75 Å, 6 Mg at 3.12–3.17 Å
Mg ×12 at 0.9998 0.7488 0.2512; neighbours 4 Si at 2.73–2.74 Å, 6 Mg at 3.15–3.23 Å
Mg ×3 at 0.5000 0.0000 0.5000; neighbours 4 Si at 2.74 Å, 6 Mg at 3.17 Å
Mg ×1 at 0.5000 0.5000 0.5000; neighbours 4 Si at 2.74 Å, 6 Mg at 3.16 Å
Si ×4 at 0.1301 0.1301 0.8699; neighbours 7 Mg at 2.73–2.81 Å, 1 Bi at 2.86 Å
Si ×12 at 0.6248 0.1251 0.8749; neighbours 8 Mg at 2.71–2.74 Å
Si ×12 at 0.6245 0.1250 0.3755; neighbours 8 Mg at 2.72–2.75 Å
Si ×4 at 0.6251 0.6251 0.3749; neighbours 8 Mg at 2.74 Å
Bi ×1 at 0.0000 0.0000 0.0000; neighbours 4 Si at 2.86 Å, 6 Mg at 3.22 Å
Volume 2033.3 Å³ per formula unit, formation energy -17.39 eV per formula unit